# Relaxed crystal structure (computed, ±0.03 eV per atom)

### Cs2NaTaBr6
Space group Fm-3m (No. 225), 40 atoms in the conventional cell
Cell: a = 10.919 Å
Cs ×8 at 0.7500 0.2500 0.7500
Na ×4 at 0.0000 0.0000 0.0000
Ta ×4 at 0.5000 0.0000 0.0000
Br ×24 at 0.7395 0.0000 0.0000
Volume 325.5 Å³ per formula unit, formation energy −15.54 eV per formula unit